## Relaxed crystal structures (computed, machine-learned potential, ±0.05 eV/atom)

NdBS3
Space group Pna2_1 (No. 33), 20 atoms in the conventional cell
Cell: a = 7.476 Å, b = 5.963 Å, c = 8.793 Å
Nd ×4 at 0.3855 0.4316 0.7420
B ×4 at 0.8549 0.5967 0.5714
S ×4 at 0.4975 0.1002 0.2333
S ×4 at 0.6755 0.3383 0.9475
S ×4 at 0.7971 0.8627 0.0397
Volume 98.0 Å³ per formula unit, formation energy -1.493 eV/atom

Sr2HoTaO6
Space group P2_1/c (No. 14), 20 atoms in the conventional cell
Cell: a = 5.784 Å, b = 5.858 Å, c = 10.029 Å, β = 125.06 °
Sr ×4 at 0.7424 0.4637 0.2504
Ho ×2 at 0.0000 0.0000 0.5000
Ta ×2 at 0.5000 0.0000 0.0000
O ×4 at 0.8152 0.0238 0.2350
O ×4 at 0.3499 0.7249 0.0443
O ×4 at 0.2662 0.1970 0.0406
Volume 139.1 Å³ per formula unit, formation energy -3.527 eV/atom

Sm3Zn11
Space group Immm (No. 71), 28 atoms in the conventional cell
Cell: a = 4.419 Å, b = 8.820 Å, c = 13.091 Å
Sm ×2 at 0.5000 0.0000 0.5000
Sm ×4 at 0.5000 0.0000 0.7942
Zn ×2 at 0.0000 0.0000 0.0000
Zn ×4 at 0.5000 0.8180 0.0000
Zn ×8 at 0.0000 0.1409 0.3427
Zn ×8 at 0.0000 0.2161 0.1396
Volume 255.1 Å³ per formula unit, formation energy -0.345 eV/atom

La2I2O
Space group P-3m1 (No. 164), 5 atoms in the conventional cell
Cell: a = 3.957 Å, c = 10.525 Å
La ×2 at 0.6667 0.3333 0.1241
I ×2 at 0.6667 0.3333 0.6632
O ×1 at 0.0000 0.0000 0.0000
Volume 142.7 Å³ per formula unit, formation energy -2.121 eV/atom